Crystal structures (calculated, ±5 kJ/mol per atom)

Mg2H4P2O9
Space group P2_1/c (No. 14), 68 atoms in the conventional cell
Cell: a = 6.242 Å, b = 13.836 Å, c = 9.337 Å, β = 128.17 °
Mg ×4 at 0.6876 0.2518 0.1448; neighbours 6 O at 2.07–2.11 Å
Mg ×4 at 0.1761 0.1118 0.4168; neighbours 6 O at 2.00–2.25 Å
P ×4 at 0.1210 0.1872 0.0641; neighbours 4 O at 1.51–1.60 Å
P ×4 at 0.6001 0.0844 0.3454; neighbours 4 O at 1.49–1.61 Å
H ×4 at 0.3201 0.3141 0.3241; neighbours 1 O at 0.97 Å
H ×4 at 0.0560 0.5472 0.6946; neighbours 1 O at 0.97 Å
H ×4 at 0.5772 0.3684 0.3820; neighbours 1 O at 0.97 Å
H ×4 at 0.1766 0.4768 0.2962; neighbours 1 O at 0.97 Å
O ×4 at 0.1136 0.8403 0.1287; neighbours 1 P at 1.51 Å, 1 Mg at 2.07 Å
O ×4 at 0.0161 0.5039 0.2742; neighbours 2 H at 0.97 Å, 1 Mg at 2.05 Å
O ×4 at 0.5561 0.1300 0.4740; neighbours 1 P at 1.52 Å, 2 Mg at 2.07–2.10 Å
O ×4 at 0.3327 0.4792 0.1255; neighbours 1 P at 1.49 Å, 1 Mg at 2.00 Å
O ×4 at 0.4799 0.3471 0.4267; neighbours 2 H at 0.97 Å, 1 Mg at 2.11 Å
O ×4 at 0.2065 0.6431 0.1672; neighbours 1 P at 1.52 Å, 2 Mg at 2.05–2.09 Å
O ×4 at 0.3060 0.0922 0.1482; neighbours 2 P at 1.60 Å
O ×4 at 0.0396 0.2115 0.1843; neighbours 1 P at 1.53 Å, 2 Mg at 2.07–2.25 Å
O ×4 at 0.3034 0.2663 0.0780; neighbours 1 P at 1.53 Å, 2 Mg at 2.06–2.08 Å
Volume 158.5 Å³ per formula unit, formation energy -3775 kJ/mol

MgH12P2O11
Space group P-1 (No. 2), 52 atoms in the conventional cell
Cell: a = 7.342 Å, b = 7.803 Å, c = 9.190 Å, α = 112.36 °, β = 91.15 °, γ = 101.54 °
Mg ×2 at 0.3655 0.2295 0.7012; neighbours 6 O at 2.05–2.14 Å
P ×2 at 0.4067 0.1063 0.3142; neighbours 4 O at 1.49–1.60 Å
P ×2 at 0.2611 0.4552 0.0641; neighbours 4 O at 1.48–1.60 Å
H ×2 at 0.1517 0.0515 0.1649; neighbours 1 O at 0.97 Å
H ×2 at 0.4834 0.3287 0.2180; neighbours 1 O at 0.99 Å
H ×2 at 0.3185 0.7533 0.1096; neighbours 1 O at 1.01 Å
H ×2 at 0.9619 0.3716 0.0761; neighbours 1 O at 0.98 Å
H ×2 at 0.1849 0.4337 0.5839; neighbours 1 O at 0.98 Å
H ×2 at 0.0834 0.4058 0.7224; neighbours 1 O at 0.96 Å
H ×2 at 0.0373 0.9659 0.6165; neighbours 1 O at 0.97 Å
H ×2 at 0.1771 0.8392 0.5568; neighbours 1 O at 0.97 Å
H ×2 at 0.1453 0.4984 0.3735; neighbours 1 O at 0.97 Å
H ×2 at 0.3297 0.6254 0.4733; neighbours 1 O at 0.98 Å
H ×2 at 0.1555 0.9089 0.9332
H ×2 at 0.1932 0.0062 0.9355
O ×2 at 0.4523 0.2179 0.4880; neighbours 1 P at 1.49 Å, 1 Mg at 2.05 Å
O ×2 at 0.4453 0.9103 0.2532; neighbours 1 P at 1.50 Å, 1 Mg at 2.06 Å
O ×2 at 0.1896 0.0917 0.2763; neighbours 1 H at 0.97 Å, 1 P at 1.60 Å
O ×2 at 0.5135 0.2096 0.2149; neighbours 1 H at 0.99 Å, 1 P at 1.56 Å
O ×2 at 0.2549 0.2895 0.9133; neighbours 1 P at 1.48 Å, 1 Mg at 2.05 Å
O ×2 at 0.4218 0.5146 0.1893; neighbours 1 P at 1.50 Å, 1 Mg at 2.14 Å
O ×2 at 0.2406 0.6327 0.0262; neighbours 1 H at 1.01 Å, 1 P at 1.58 Å
O ×2 at 0.0779 0.4112 0.1471; neighbours 1 H at 0.98 Å, 1 P at 1.60 Å
O ×2 at 0.1705 0.3584 0.6492; neighbours 2 H at 0.96–0.98 Å, 1 Mg at 2.05 Å
O ×2 at 0.1661 0.9707 0.5949; neighbours 2 H at 0.97 Å, 1 Mg at 2.11 Å
O ×2 at 0.1986 0.5761 0.4812; neighbours 2 H at 0.97 Å
Volume 237.2 Å³ per formula unit, formation energy -3991 kJ/mol

Mg3H44P2O30
Space group P-1 (No. 2), 79 atoms in the conventional cell
Cell: a = 6.868 Å, b = 6.928 Å, c = 15.974 Å, α = 89.17 °, β = 81.32 °, γ = 60.36 °
Mg ×1 at 0.5000 0.0000 0.0000; neighbours 6 O at 2.04–2.10 Å
Mg ×2 at 0.7424 0.6553 0.6540; neighbours 6 O at 2.03–2.13 Å
P ×2 at 0.0234 0.0076 0.7593; neighbours 4 O at 1.53 Å
H ×2 at 0.6436 0.7185 0.8521; neighbours 1 O at 0.97 Å
H ×2 at 0.8235 0.7866 0.8613; neighbours 1 O at 0.97 Å
H ×2 at 0.1947 0.1382 0.8849; neighbours 1 O at 0.98 Å
H ×2 at 0.0695 0.2440 0.9771; neighbours 1 O at 0.98 Å
H ×2 at 0.6680 0.1976 0.8926; neighbours 1 O at 0.99 Å
H ×2 at 0.6789 0.2618 0.9863; neighbours 1 O at 0.98 Å
H ×2 at 0.9811 0.8379 0.6001; neighbours 1 O at 0.98 Å
H ×2 at 0.0063 0.7137 0.5132; neighbours 1 O at 0.97 Å
H ×2 at 0.3230 0.8493 0.6108; neighbours 1 O at 0.99 Å
H ×2 at 0.5010 0.7588 0.5242; neighbours 1 O at 0.97 Å
H ×2 at 0.4235 0.0241 0.7415; neighbours 1 O at 0.99 Å
H ×2 at 0.6428 0.0454 0.7443; neighbours 1 O at 0.99 Å
H ×2 at 0.6429 0.4246 0.7729; neighbours 1 O at 0.99 Å
H ×2 at 0.4091 0.6473 0.7731; neighbours 1 O at 0.98 Å
H ×2 at 0.9305 0.2077 0.6194; neighbours 1 O at 1.00 Å
H ×2 at 0.6965 0.3510 0.5893; neighbours 1 O at 0.98 Å
H ×2 at 0.0686 0.5986 0.7426; neighbours 1 O at 0.99 Å
H ×2 at 0.0733 0.3667 0.7415; neighbours 1 O at 0.99 Å
H ×2 at 0.3002 0.4856 0.9490; neighbours 1 O at 0.97 Å
H ×2 at 0.1691 0.6949 0.8978; neighbours 1 O at 0.98 Å
H ×2 at 0.3160 0.3878 0.6181; neighbours 1 O at 0.97 Å
H ×2 at 0.5169 0.1535 0.6195; neighbours 1 O at 0.98 Å
O ×2 at 0.0614 0.9750 0.6617; neighbours 1 P at 1.54 Å
O ×2 at 0.7671 0.1578 0.7909; neighbours 1 P at 1.54 Å
O ×2 at 0.1550 0.1174 0.7845; neighbours 1 P at 1.53 Å
O ×2 at 0.1055 0.7792 0.7975; neighbours 1 P at 1.55 Å
O ×2 at 0.6933 0.7817 0.8924; neighbours 2 H at 0.97 Å, 1 Mg at 2.10 Å
O ×2 at 0.2193 0.1585 0.9424; neighbours 2 H at 0.98 Å, 1 Mg at 2.04 Å
O ×2 at 0.5928 0.2240 0.9526; neighbours 2 H at 0.98 Å, 1 Mg at 2.05 Å
O ×2 at 0.9192 0.7627 0.5702; neighbours 2 H at 0.97 Å, 1 Mg at 2.05 Å
O ×2 at 0.4854 0.7648 0.5859; neighbours 2 H at 0.97 Å, 1 Mg at 2.03 Å
O ×2 at 0.5797 0.9749 0.7118; neighbours 2 H at 0.99 Å, 1 Mg at 2.07 Å
O ×2 at 0.5744 0.5854 0.7629; neighbours 2 H at 0.98 Å, 1 Mg at 2.13 Å
O ×2 at 0.8383 0.3495 0.5929; neighbours 2 H at 0.98–1.00 Å, 1 Mg at 2.09 Å
O ×2 at 0.0351 0.5015 0.7100; neighbours 2 H at 0.99 Å, 1 Mg at 2.09 Å
O ×2 at 0.1933 0.6446 0.9549; neighbours 2 H at 0.97 Å
O ×2 at 0.4671 0.2867 0.5878; neighbours 2 H at 0.97 Å
Volume 651.5 Å³ per formula unit, formation energy -10928 kJ/mol

MgH7PO7
Space group Pbca (No. 61), 128 atoms in the conventional cell
Cell: a = 9.952 Å, b = 10.193 Å, c = 10.518 Å
Mg ×8 at 0.5844 0.7956 0.7535; neighbours 6 O at 2.00–2.11 Å
P ×8 at 0.6558 0.4901 0.8675; neighbours 4 O at 1.49–1.59 Å
H ×8 at 0.6058 0.4977 0.0718; neighbours 1 O at 1.00 Å
H ×8 at 0.4770 0.8443 0.9995; neighbours 1 O at 0.97 Å
H ×8 at 0.3681 0.8387 0.8949; neighbours 1 O at 0.97 Å
H ×8 at 0.7311 0.6659 0.5682; neighbours 1 O at 0.98 Å
H ×8 at 0.6763 0.7913 0.5030; neighbours 1 O at 0.98 Å
H ×8 at 0.4548 0.5760 0.7200; neighbours 1 O at 0.97 Å
H ×8 at 0.3427 0.6717 0.6788; neighbours 1 O at 0.98 Å
O ×8 at 0.4642 0.8480 0.9081; neighbours 2 H at 0.97 Å, 1 Mg at 2.09 Å
O ×8 at 0.6921 0.7520 0.5863; neighbours 2 H at 0.98 Å, 1 Mg at 2.11 Å
O ×8 at 0.4405 0.6628 0.6836; neighbours 2 H at 0.97 Å, 1 Mg at 2.10 Å
O ×8 at 0.6796 0.4662 0.0157; neighbours 1 H at 1.00 Å, 1 P at 1.59 Å
O ×8 at 0.6698 0.6381 0.8461; neighbours 1 P at 1.53 Å, 1 Mg at 2.06 Å
O ×8 at 0.5118 0.4475 0.8374; neighbours 1 P at 1.53 Å, 1 Mg at 2.06 Å
O ×8 at 0.7612 0.4109 0.8019; neighbours 1 P at 1.49 Å, 1 Mg at 2.00 Å
Volume 133.4 Å³ per formula unit, formation energy -2703 kJ/mol

Mg2HPO5
Space group P31m (No. 157), 54 atoms in the conventional cell
Cell: a = 11.355 Å, c = 4.612 Å
Mg ×6 at 0.5198 0.8534 0.9156; neighbours 6 O at 2.01–2.26 Å
Mg ×6 at 0.6804 0.8565 0.4522; neighbours 6 O at 2.00–2.34 Å
P ×2 at 0.3333 0.6667 0.4079; neighbours 4 O at 1.53–1.55 Å
P ×3 at 0.0000 0.3512 0.9766; neighbours 4 O at 1.53–1.54 Å
P ×1 at 0.0000 0.0000 0.1048; neighbours 3 H at 1.36 Å, 1 O at 1.53 Å
H ×3 at 0.0000 0.5419 0.4401; neighbours 1 O at 0.97 Å
H ×3 at 0.0000 0.1116 0.9959; neighbours 1 P at 1.36 Å
O ×3 at 0.0000 0.8025 0.7757; neighbours 1 O at 1.54 Å, 2 Mg at 2.13 Å
O ×6 at 0.4787 0.7570 0.2984; neighbours 1 P at 1.53 Å, 2 Mg at 2.01–2.11 Å
O ×3 at 0.0000 0.2728 0.2498; neighbours 1 P at 1.54 Å, 2 Mg at 2.02 Å
O ×6 at 0.6060 0.7345 0.7986; neighbours 1 P at 1.53 Å, 2 Mg at 2.00–2.10 Å
O ×3 at 0.0000 0.4811 0.0697; neighbours 1 P at 1.54 Å, 2 Mg at 2.05 Å
O ×2 at 0.3333 0.6667 0.7445; neighbours 1 P at 1.55 Å, 3 Mg at 2.26 Å
O ×3 at 0.0000 0.7267 0.0530; neighbours 1 O at 1.54 Å, 4 Mg at 2.19–2.34 Å
O ×3 at 0.0000 0.6062 0.5779; neighbours 1 H at 0.97 Å, 4 Mg at 2.13–2.25 Å
O ×1 at 0.0000 0.0000 0.4363; neighbours 1 P at 1.53 Å
Volume 85.8 Å³ per formula unit, formation energy -2031 kJ/mol

Mg7H8P2O16
Space group P2_1/c (No. 14), 66 atoms in the conventional cell
Cell: a = 5.214 Å, b = 11.577 Å, c = 10.435 Å, β = 113.92 °
Mg ×2 at 0.5000 0.5000 0.0000; neighbours 6 O at 2.04–2.19 Å
Mg ×4 at 0.5495 0.6769 0.7889; neighbours 6 O at 2.02–2.42 Å
Mg ×4 at 0.7550 0.9306 0.0052; neighbours 6 O at 1.99–2.16 Å
Mg ×4 at 0.2490 0.7092 0.5043; neighbours 6 O at 2.00–2.22 Å
P ×4 at 0.8201 0.0800 0.2896; neighbours 4 O at 1.53–1.57 Å
H ×4 at 0.2066 0.5244 0.6981; neighbours 1 O at 0.97 Å
H ×4 at 0.8509 0.3678 0.1539; neighbours 1 O at 0.96 Å
H ×4 at 0.8199 0.8420 0.8065; neighbours 1 O at 0.97 Å
H ×4 at 0.7645 0.7523 0.6277; neighbours 1 O at 0.97 Å
O ×4 at 0.8325 0.8009 0.8900; neighbours 1 H at 0.97 Å, 3 Mg at 2.01–2.06 Å
O ×4 at 0.6858 0.0700 0.1251; neighbours 1 P at 1.57 Å, 3 Mg at 2.14–2.22 Å
O ×4 at 0.6652 0.3455 0.0896; neighbours 1 H at 0.96 Å, 3 Mg at 2.00–2.04 Å
O ×4 at 0.7460 0.1989 0.3276; neighbours 1 P at 1.53 Å, 2 Mg at 2.04–2.10 Å
O ×4 at 0.1869 0.5635 0.6127; neighbours 1 H at 0.97 Å, 4 Mg at 2.07–2.42 Å
O ×4 at 0.6650 0.6816 0.6258; neighbours 1 H at 0.97 Å, 3 Mg at 1.99–2.05 Å
O ×4 at 0.7043 0.9853 0.3544; neighbours 1 P at 1.53 Å, 2 Mg at 2.05–2.19 Å
O ×4 at 0.1390 0.0701 0.3370; neighbours 1 P at 1.53 Å, 1 Mg at 2.12 Å
Volume 287.9 Å³ per formula unit, formation energy -7636 kJ/mol

Mg3H44P2O30
Space group P-1 (No. 2), 79 atoms in the conventional cell
Cell: a = 6.790 Å, b = 6.900 Å, c = 15.794 Å, α = 85.89 °, β = 85.11 °, γ = 61.73 °
Mg ×1 at 0.0000 0.0000 0.0000; neighbours 6 O at 2.03–2.09 Å
Mg ×2 at 0.7786 0.1198 0.6535; neighbours 6 O at 2.04–2.12 Å
P ×2 at 0.9028 0.5537 0.2408; neighbours 4 O at 1.54 Å
H ×2 at 0.9856 0.3385 0.5996; neighbours 1 O at 0.98 Å
H ×2 at 0.0044 0.7764 0.4847; neighbours 1 O at 0.97 Å
H ×2 at 0.9584 0.6927 0.6173; neighbours 1 O at 1.00 Å
H ×2 at 0.7195 0.8352 0.5844; neighbours 1 O at 0.98 Å
H ×2 at 0.8653 0.1758 0.2635; neighbours 1 O at 0.99 Å
H ×2 at 0.8553 0.9508 0.2634; neighbours 1 O at 0.99 Å
H ×2 at 0.7664 0.0876 0.8508; neighbours 1 O at 0.97 Å
H ×2 at 0.8504 0.2577 0.8603; neighbours 1 O at 0.97 Å
H ×2 at 0.7991 0.3386 0.1164; neighbours 1 O at 0.99 Å
H ×2 at 0.7446 0.4250 0.0221; neighbours 1 O at 0.98 Å
H ×2 at 0.7701 0.8506 0.1048; neighbours 1 O at 0.98 Å
H ×2 at 0.7282 0.8093 0.0118; neighbours 1 O at 0.98 Å
H ×2 at 0.5000 0.9335 0.2271; neighbours 1 O at 0.99 Å
H ×2 at 0.7227 0.8355 0.7737; neighbours 1 O at 0.98 Å
H ×2 at 0.7351 0.6164 0.8976; neighbours 1 O at 0.98 Å
H ×2 at 0.4987 0.7115 0.9462; neighbours 1 O at 0.97 Å
H ×2 at 0.7083 0.4720 0.7458; neighbours 1 O at 0.99 Å
H ×2 at 0.4761 0.4695 0.7438; neighbours 1 O at 0.99 Å
H ×2 at 0.6586 0.6746 0.3880; neighbours 1 O at 0.98 Å
H ×2 at 0.5021 0.7499 0.4732; neighbours 1 O at 0.97 Å
H ×2 at 0.5477 0.6193 0.6170; neighbours 1 O at 0.97 Å
H ×2 at 0.6476 0.1460 0.3826; neighbours 1 O at 0.97 Å
O ×2 at 0.9093 0.5418 0.3385; neighbours 1 P at 1.54 Å
O ×2 at 0.7743 0.7969 0.2111; neighbours 1 P at 1.54 Å
O ×2 at 0.7876 0.4236 0.2149; neighbours 1 P at 1.54 Å
O ×2 at 0.8546 0.5470 0.7985; neighbours 1 P at 1.54 Å
O ×2 at 0.9102 0.2754 0.5690; neighbours 2 H at 0.97 Å, 1 Mg at 2.06 Å
O ×2 at 0.8616 0.8374 0.5882; neighbours 2 H at 0.98–1.00 Å, 1 Mg at 2.08 Å
O ×2 at 0.9041 0.0359 0.2962; neighbours 2 H at 0.99 Å, 1 Mg at 2.10 Å
O ×2 at 0.8234 0.1458 0.8914; neighbours 2 H at 0.97 Å, 1 Mg at 2.09 Å
O ×2 at 0.7896 0.2932 0.0597; neighbours 2 H at 0.98 Å, 1 Mg at 2.08 Å
O ×2 at 0.7803 0.8901 0.0441; neighbours 2 H at 0.98 Å, 1 Mg at 2.03 Å
O ×2 at 0.6656 0.9947 0.7630; neighbours 2 H at 0.98 Å, 1 Mg at 2.12 Å
O ×2 at 0.6574 0.6530 0.9542; neighbours 2 H at 0.97 Å
O ×2 at 0.6264 0.4160 0.7143; neighbours 2 H at 0.99 Å, 1 Mg at 2.07 Å
O ×2 at 0.4951 0.2330 0.5886; neighbours 2 H at 0.97 Å, 1 Mg at 2.04 Å
O ×2 at 0.4917 0.7607 0.5861; neighbours 2 H at 0.97 Å
Volume 648.9 Å³ per formula unit, formation energy -10927 kJ/mol

MgH16P2O10
Space group P4_2/nmc (No. 137), 58 atoms in the conventional cell, origin choice 2
Cell: a = 7.188 Å, c = 10.408 Å
Mg ×2 at 0.7500 0.2500 0.7500; neighbours 6 O at 2.04–2.06 Å
P ×4 at 0.7500 0.7500 0.5086; neighbours 2 H at 1.40 Å, 2 O at 1.52 Å
H ×16 at 0.5616 0.5462 0.1943; neighbours 1 O at 0.97 Å
H ×8 at 0.5966 0.7500 0.9263; neighbours 1 P at 1.40 Å
H ×8 at 0.6389 0.2500 0.5000; neighbours 1 O at 0.98 Å
O ×8 at 0.5474 0.0474 0.7500; neighbours 2 H at 0.97 Å, 1 Mg at 2.06 Å
O ×8 at 0.5712 0.7500 0.5860; neighbours 1 P at 1.52 Å
O ×4 at 0.7500 0.2500 0.5540; neighbours 2 H at 0.98 Å, 1 Mg at 2.04 Å
Volume 268.9 Å³ per formula unit, formation energy -3637 kJ/mol

* * *

Crystal structure (±0.05 eV per atom)

MgHPO9
Space group P1 (No. 1), 12 atoms in the conventional cell
Cell: a = 4.227 Å, b = 6.773 Å, c = 7.124 Å, α = 62.10 °, β = 86.51 °, γ = 89.65 °
Mg ×1 at 0.0400 0.2455 0.8153
P ×1 at 0.5258 0.4935 0.5013
H ×1 at 0.5134 0.6977 0.3196
O ×1 at 0.3590 0.4962 0.6916
O ×1 at 0.3859 0.3032 0.4573
O ×1 at 0.8595 0.4081 0.5332
O ×1 at 0.9281 0.9417 0.4489
O ×1 at 0.0359 0.5641 0.0537
O ×1 at 0.3590 0.0136 0.9928
O ×1 at 0.6697 0.0355 0.9924
O ×1 at 0.8998 0.9061 0.6315
O ×1 at 0.9148 0.4038 0.0535
Volume 179.8 Å³ per formula unit, formation energy -10.01 eV per formula unit